## Crystal structure (computed, from a machine-learned potential, ±1.2 kcal/mol per atom)

TbPdP
Space group Pnma (No. 62), 12 atoms in the conventional cell
Cell: a = 6.879 Å, b = 4.002 Å, c = 7.713 Å
Tb ×4 at 0.5287 0.7500 0.8108; neighbours 5 P at 2.84–2.90 Å, 6 Pd at 3.00–3.24 Å, 6 Tb at 3.56–4.00 Å
P ×4 at 0.7532 0.7500 0.1203; neighbours 4 Pd at 2.53–2.77 Å, 5 Tb at 2.84–2.90 Å
Pd ×4 at 0.6509 0.7500 0.4380; neighbours 4 P at 2.53–2.77 Å, 6 Tb at 3.00–3.24 Å, 2 Pd at 3.04 Å
Volume 53.1 Å³ per formula unit, formation energy -95 kcal/mol